Crystal structures (computed, from a machine-learned potential, ±0.03 eV per atom)

SrSm2O4
Space group Cmcm (No. 63), 28 atoms in the conventional cell
Cell: a = 3.429 Å, b = 11.403 Å, c = 11.164 Å
Sr ×4; neighbours 8 O at 2.44–3.08 Å
Sm ×8; neighbours 6 O at 2.24–2.42 Å
O ×4; neighbours 4 Sm at 2.42 Å, 2 Sr at 3.08 Å
O ×4; neighbours 2 Sm at 2.24 Å, 2 Sr at 2.44 Å
O ×8; neighbours 3 Sm at 2.33–2.35 Å, 2 Sr at 2.70 Å
Volume 109.1 Å³ per formula unit, formation energy -24.75 eV per formula unit

SrSm2O4
Space group Fd-3m (No. 227), 56 atoms in the conventional cell
Cell: a = 9.954 Å
Sr ×8; neighbours 4 O at 2.43 Å
Sm ×16; neighbours 6 O at 2.34 Å
O ×32; neighbours 3 Sm at 2.34 Å, 1 Sr at 2.43 Å
Volume 123.3 Å³ per formula unit, formation energy -24.75 eV per formula unit

---

Crystal structures (±0.7 kcal/mol per atom)

### SrSmTi4O12
Space group P4/mmm (No. 123), 18 atoms in the conventional cell
Cell: a = 5.385 Å, c = 7.792 Å
Sr ×1 at 0.0000 0.0000 0.5000; neighbours 12 O at 2.69–2.85 Å
Sm ×1 at 0.5000 0.5000 0.0000; neighbours 12 O at 2.60–2.69 Å
Ti ×4 at 0.0000 0.5000 0.7408; neighbours 6 O at 1.88–2.02 Å
O ×8 at 0.2542 0.2542 0.7683; neighbours 2 Ti at 1.92 Å, 1 Sm at 2.60 Å, 1 Sr at 2.85 Å
O ×2 at 0.0000 0.5000 0.5000; neighbours 2 Ti at 1.88 Å, 2 Sr at 2.69 Å
O ×2 at 0.0000 0.5000 0.0000; neighbours 2 Ti at 2.02 Å, 2 Sm at 2.69 Å
Volume 225.9 Å³ per formula unit, formation energy -1190 kcal/mol
Same arrangement of atoms: NaLaFe4O12, BaSrNi4O12, SrSmMn4O12, BaNdTi4O12

### Sr2SmVO6
Space group Fm-3m (No. 225), 40 atoms in the conventional cell
Cell: a = 8.183 Å
Sr ×8 at 0.2500 0.2500 0.2500; neighbours 12 O at 2.90 Å
Sm ×4 at 0.5000 0.5000 0.0000; neighbours 6 O at 2.22 Å
V ×4 at 0.0000 0.5000 0.0000; neighbours 6 O at 1.87 Å
O ×24 at 0.7717 0.5000 0.0000; neighbours 1 V at 1.87 Å, 1 Sm at 2.22 Å, 4 Sr at 2.90 Å
Volume 137.0 Å³ per formula unit, formation energy -707 kcal/mol
Same arrangement of atoms: Ba2GdTaO6, ZnPb2MoO6, Rb2NaMoI6, K2AgLuCl6

### Sr2SmWO6
Space group Fm-3m (No. 225), 40 atoms in the conventional cell
Cell: a = 8.361 Å
Sr ×8 at 0.2500 0.2500 0.2500; neighbours 12 O at 2.96 Å
Sm ×4 at 0.0000 0.5000 0.5000; neighbours 6 O at 2.23 Å
W ×4 at 0.5000 0.0000 0.0000; neighbours 6 O at 1.95 Å
O ×24 at 0.2672 0.5000 0.5000; neighbours 1 W at 1.95 Å, 1 Sm at 2.23 Å, 4 Sr at 2.96 Å
Volume 146.1 Å³ per formula unit, formation energy -688 kcal/mol
Same arrangement of atoms: Eu2ZrVO6, Ca2MgMoO6, Cs2AgLaCl6, Ba2ScNbO6

### SmTaO4
Space group C2/c (No. 15), 24 atoms in the conventional cell
Cell: a = 7.043 Å, b = 11.078 Å, c = 5.076 Å, β = 129.90 °
Sm ×4 at 0.0000 0.3680 0.2500; neighbours 8 O at 2.34–2.50 Å
Ta ×4 at 0.5000 0.4012 0.2500; neighbours 6 O at 1.86–2.31 Å
O ×8 at 0.2633 0.4691 0.7908; neighbours 2 Ta at 1.95–2.31 Å, 2 Sm at 2.39–2.50 Å
O ×8 at 0.6531 0.2918 0.1607; neighbours 1 Ta at 1.86 Å, 2 Sm at 2.34–2.40 Å
Volume 76.0 Å³ per formula unit, formation energy -489 kcal/mol